Crystal structures (computed, ±1.2 kcal/mol per atom)

DyP
Space group Pm-3m (No. 221), 2 atoms in the conventional cell
Cell: a = 3.434 Å
Dy ×1 at 0.0000 0.0000 0.0000
P ×1 at 0.5000 0.5000 0.5000
Volume 40.5 Å³ per formula unit, formation energy -58 kcal/mol
Same arrangement of atoms: NpAs, BaTe, YbHg, FeN

DyP
Space group Fm-3m (No. 225), 8 atoms in the conventional cell
Cell: a = 5.633 Å
Dy ×4 at 0.5000 0.5000 0.0000
P ×4 at 0.5000 0.0000 0.0000
Volume 44.7 Å³ per formula unit, formation energy -83 kcal/mol
Same arrangement of atoms: ZrPb, NpSb, GdSb, YbAs

DyPd2P2
Space group I4/mmm (No. 139), 10 atoms in the conventional cell
Cell: a = 4.064 Å, c = 9.743 Å
Dy ×2 at 0.0000 0.0000 0.0000
P ×4 at 0.0000 0.0000 0.3885
Pd ×4 at 0.0000 0.5000 0.2500
Volume 80.5 Å³ per formula unit, formation energy -117 kcal/mol
Same arrangement of atoms: NdAu2Ge2, EuZn2Ge2, SmAu2Si2, GdAu2Si2

Dy3Pd20P6
Space group Fm-3m (No. 225), 116 atoms in the conventional cell
Cell: a = 12.085 Å
Dy ×8 at 0.7500 0.7500 0.2500
Dy ×4 at 0.5000 0.5000 0.0000
P ×24 at 0.7628 0.0000 0.5000
Pd ×32 at 0.8843 0.8843 0.3843
Pd ×48 at 0.0000 0.1731 0.1731
Volume 441.3 Å³ per formula unit, formation energy -523 kcal/mol
Same arrangement of atoms: Sc3Ni20B6, Sm3Pd20Ge6, Er3Pd20P6, Nb3Ni20B6

DyPtP
Space group P-6m2 (No. 187), 3 atoms in the conventional cell
Cell: a = 4.101 Å, c = 3.816 Å
Dy ×1 at 0.3333 0.6667 0.0000
P ×1 at 0.0000 0.0000 0.5000
Pt ×1 at 0.6667 0.3333 0.5000
Volume 55.6 Å³ per formula unit, formation energy -98 kcal/mol
Same arrangement of atoms: YbPtP, TmCuSi, SmNiAs, LaCuGe

DyRu2P2
Space group I4/mmm (No. 139), 10 atoms in the conventional cell
Cell: a = 4.022 Å, c = 9.452 Å
Dy ×2 at 0.0000 0.0000 0.0000
P ×4 at 0.0000 0.0000 0.3758
Ru ×4 at 0.5000 0.0000 0.2500
Volume 76.4 Å³ per formula unit, formation energy -123 kcal/mol
Same arrangement of atoms: NdFe2Si2, GdRh2Ge2, YbNi2Ge2, SrPd2As2